# Relaxed crystal structures (calculated, machine-learned potential, ±1.2 kcal/mol per atom)

### CoPt3
Space group R-3m (No. 166), 12 atoms in the conventional cell
Cell: a = 2.718 Å, c = 26.505 Å
Co ×3; neighbours 6 Pt at 2.59 Å, 6 Co at 2.72 Å
Pt ×6; neighbours 3 Co at 2.59 Å, 9 Pt at 2.72–2.83 Å
Pt ×3; neighbours 12 Pt at 2.72–2.83 Å
Volume 56.5 Å³ per formula unit, formation energy -7 kcal/mol
Same arrangement of atoms: Ag3Cd, FePd3, ReIr3, Tc3Pd

### Co3Pt
Space group P-6m2 (No. 187), 4 atoms in the conventional cell
Cell: a = 2.611 Å, c = 8.226 Å
Co ×1; neighbours 12 Co at 2.45–2.61 Å
Co ×2; neighbours 9 Co at 2.45–2.61 Å, 3 Pt at 2.65 Å
Pt ×1; neighbours 6 Pt at 2.61 Å, 6 Co at 2.65 Å
Volume 48.6 Å³ per formula unit, formation energy -1 kcal/mol
Same arrangement of atoms: Mg3Sb, CaMg3, Tl3Bi, InSn3